Crystal structures (calculated, ±3 kJ/mol per atom)

AgAlO2
Space group Pbcn (No. 60), 128 atoms in the conventional cell
Cell: a = 8.463 Å, b = 10.962 Å, c = 19.421 Å
Al ×8; neighbours 4 O at 1.75–1.77 Å
Al ×8; neighbours 4 O at 1.71–1.81 Å
Al ×8; neighbours 4 O at 1.75–1.78 Å
Al ×8; neighbours 4 O at 1.76–1.80 Å
Ag ×8; neighbours 3 O at 2.14–2.74 Å
Ag ×8; neighbours 2 O at 2.05–2.14 Å
Ag ×8; neighbours 2 O at 2.21 Å
Ag ×4; neighbours 2 O at 2.12 Å
Ag ×4; neighbours 2 O at 2.00 Å
O ×8; neighbours 2 Al at 1.75–1.78 Å, 1 Ag at 2.14 Å
O ×8; neighbours 2 Al at 1.75 Å, 1 Ag at 2.22 Å
O ×8; neighbours 1 Al at 1.71 Å, 2 Ag at 2.00–2.05 Å
O ×8; neighbours 2 Al at 1.76–1.80 Å, 2 Ag at 2.12–2.74 Å
O ×8; neighbours 3 Al at 1.77–1.81 Å
O ×8; neighbours 2 Al at 1.75–1.77 Å, 1 Ag at 2.21 Å
O ×8; neighbours 2 Al at 1.75 Å, 1 Ag at 2.19 Å
O ×8; neighbours 2 Al at 1.76 Å, 1 Ag at 2.14 Å
Volume 56.3 Å³ per formula unit, formation energy -806 kJ/mol

---

AgAlO2
Space group Pna2_1 (No. 33), 16 atoms in the conventional cell
Cell: a = 5.404 Å, b = 6.936 Å, c = 5.364 Å
Al ×4; neighbours 4 O at 1.75 Å
Ag ×4; neighbours 4 O at 2.33–2.46 Å
O ×4; neighbours 2 Al at 1.76 Å, 2 Ag at 2.35–2.38 Å
O ×4; neighbours 2 Al at 1.75 Å, 2 Ag at 2.33–2.46 Å
Volume 50.3 Å³ per formula unit, formation energy -853 kJ/mol

---

AgAlO2
Space group R3m (No. 160), 12 atoms in the conventional cell
Cell: a = 2.850 Å, c = 17.938 Å
Al ×3; neighbours 6 O at 1.89–1.93 Å
Ag ×3; neighbours 4 O at 2.14–2.51 Å
O ×3; neighbours 3 Al at 1.89 Å, 1 Ag at 2.14 Å
O ×3; neighbours 3 Al at 1.93 Å, 3 Ag at 2.51 Å
Volume 42.1 Å³ per formula unit, formation energy -849 kJ/mol